# Lowest-energy products of mixtures of solids, 0 K (computed)

3 Hg2I2 + 2 Lu ⟶ 6 Hg + 2 LuI3   -7.99 ± 0.3 eV
Sb2O5 + Dy2O3 ⟶ 2 DySbO4   -2.52 ± 0.2 eV
TcO2 + Re2O7: no products of lower energy found
TcO2 + CO2: no products of lower energy found
TiBr4 + SrBr2: no products of lower energy found
Pm2S3 + 3 Eu ⟶ 2 Pm + 3 EuS   -3.06 ± 0.3 eV
KCl + WCl6: no products of lower energy found
KF + Ta: no products of lower energy found
Ag2O + CaO: no products of lower energy found
9 GeSe + 3 Pr2Se3 ⟶ 4 Ge + 2 GeSe2 + Pr6Ge3Se14   -0.56 ± 1.3 eV

---

# Hg3Se2I2 polymorphs (±5 kJ/mol)

A) Imma, 223.7 Å³ per formula unit, relative energy 0.0 kJ/mol; a = 9.669 Å, b = 19.360 Å, c = 9.561 Å
   Hg: 2 Se at 2.51–2.54 Å, 2 to 4 I at 3.05–3.64 Å
   Se: 3 Hg at 2.51–2.54 Å
   I: 3 to 6 Hg at 3.05–3.64 Å
B) C2/m, 222.7 Å³ per formula unit, relative energy 0.8 kJ/mol; a = 19.073 Å, b = 9.513 Å, c = 10.925 Å, β = 116.0 °
   Hg: 2 Se at 2.51–2.53 Å, 2 to 4 I at 2.99–3.62 Å
   Se: 3 Hg at 2.51–2.53 Å
   I: 3 to 6 Hg at 2.99–3.62 Å

---

# Crystal structures (±0.07 eV per atom)

Rb2HgBiI6
Space group Fm-3m (No. 225), 40 atoms in the conventional cell
Cell: a = 12.081 Å
Rb ×8 at 0.2500 0.2500 0.7500; neighbours 12 I at 4.27 Å
Hg ×4 at 0.5000 0.5000 0.5000; neighbours 6 I at 2.99 Å
Bi ×4 at 0.5000 0.5000 0.0000; neighbours 6 I at 3.05 Å
I ×24 at 0.2525 0.0000 0.0000; neighbours 1 Hg at 2.99 Å, 1 Bi at 3.05 Å, 4 Rb at 4.27 Å
Volume 440.8 Å³ per formula unit, formation energy -8.33 eV per formula unit

SrCa3
Space group P6_3/mmc (No. 194), 8 atoms in the conventional cell
Cell: a = 8.017 Å, c = 6.583 Å
Sr ×2 at 0.6667 0.3333 0.2500; neighbours 12 Ca at 4.01–4.04 Å
Ca ×6 at 0.3285 0.1643 0.7500; neighbours 8 Ca at 3.95–4.07 Å, 4 Sr at 4.01–4.04 Å
Volume 183.2 Å³ per formula unit, formation energy 0.04 eV per formula unit

Mg14CBi
Space group P1 (No. 1), 16 atoms in the conventional cell
Cell: a = 6.349 Å, b = 7.031 Å, c = 8.469 Å, α = 85.61 °, β = 78.44 °, γ = 77.20 °
Mg ×1 at 0.5577 0.8254 0.3099; neighbours 11 Mg at 3.10–3.27 Å
Mg ×1 at 0.8684 0.4582 0.4348; neighbours 11 Mg at 3.13–3.25 Å, 1 Bi at 3.33 Å
Mg ×1 at 0.3032 0.3414 0.8200; neighbours 1 C at 2.22 Å, 9 Mg at 3.08–3.37 Å, 2 Bi at 3.13–3.24 Å
Mg ×1 at 0.3725 0.4553 0.4222; neighbours 12 Mg at 3.08–3.37 Å
Mg ×1 at 0.1407 0.9578 0.9424; neighbours 1 C at 2.17 Å, 9 Mg at 3.05–3.34 Å, 1 Bi at 3.16 Å
Mg ×1 at 0.0499 0.8384 0.3358; neighbours 12 Mg at 3.10–3.34 Å
Mg ×1 at 0.1847 0.0969 0.5633; neighbours 11 Mg at 3.08–3.31 Å, 1 Bi at 3.12 Å
Mg ×1 at 0.2487 0.1948 0.1923; neighbours 11 Mg at 3.06–3.27 Å
Mg ×1 at 0.4829 0.7058 0.6860; neighbours 1 C at 2.20 Å, 10 Mg at 3.08–3.26 Å, 1 Bi at 3.33 Å
Mg ×1 at 0.4299 0.5875 0.0572; neighbours 1 C at 2.21 Å, 10 Mg at 3.05–3.31 Å, 1 Bi at 3.16 Å
Mg ×1 at 0.9928 0.7029 0.7014; neighbours 1 C at 2.20 Å, 10 Mg at 3.09–3.31 Å, 1 Bi at 3.27 Å
Mg ×1 at 0.9399 0.5914 0.0658; neighbours 1 C at 2.19 Å, 10 Mg at 3.09–3.27 Å, 1 Bi at 3.33 Å
Mg ×1 at 0.6682 0.0793 0.5794; neighbours 1 Bi at 3.06 Å, 10 Mg at 3.08–3.31 Å
Mg ×1 at 0.7479 0.1997 0.1898; neighbours 10 Mg at 3.09–3.31 Å, 1 Bi at 3.13 Å
Bi ×1 at 0.8016 0.3109 0.8213; neighbours 11 Mg at 3.06–3.33 Å
C ×1 at 0.2110 0.6543 0.8785; neighbours 6 Mg at 2.17–2.22 Å
Volume 361.0 Å³ per formula unit, formation energy 0.87 eV per formula unit

MgZn2W2O8
Space group C2 (No. 5), 26 atoms in the conventional cell
Cell: a = 6.104 Å, b = 13.998 Å, c = 4.844 Å, β = 128.15 °
Mg ×2 at 0.0000 0.2421 0.5000; neighbours 4 O at 1.97–2.01 Å
Zn ×2 at 0.0000 0.4319 0.5000; neighbours 6 O at 2.05–2.08 Å
Zn ×2 at 0.5000 0.0817 0.0000; neighbours 6 O at 2.00–2.29 Å
W ×2 at 0.5000 0.4145 0.5000; neighbours 6 O at 1.89–2.29 Å
W ×2 at 0.0000 0.0739 0.0000; neighbours 6 O at 1.89–2.18 Å
O ×4 at 0.1924 0.1606 0.9197; neighbours 1 W at 1.89 Å, 1 Mg at 1.97 Å, 1 Zn at 2.00 Å
O ×4 at 0.2715 0.4613 0.0353; neighbours 2 W at 1.89–2.18 Å, 2 Zn at 2.08–2.29 Å
O ×4 at 0.7493 0.3348 0.4992; neighbours 1 W at 1.89 Å, 1 Mg at 2.01 Å, 1 Zn at 2.05 Å
O ×4 at 0.7536 0.0340 0.5206; neighbours 2 W at 1.91–2.29 Å, 2 Zn at 2.06–2.09 Å
Volume 162.7 Å³ per formula unit, formation energy -26.30 eV per formula unit

Cs2PtH4
Space group P4_2/mnm (No. 136), 14 atoms in the conventional cell
Cell: a = 6.110 Å, c = 8.650 Å
Cs ×4 at 0.5000 0.0000 0.2500; neighbours 8 H at 3.10 Å
H ×4 at 0.0000 0.0000 0.3097; neighbours 1 Pt at 1.65 Å, 4 Cs at 3.10 Å
H ×4 at 0.8094 0.1906 0.5000; neighbours 1 Pt at 1.65 Å, 4 Cs at 3.10 Å
Pt ×2 at 0.0000 0.0000 0.5000; neighbours 4 H at 1.65 Å
Volume 161.5 Å³ per formula unit, formation energy -2.81 eV per formula unit

U2Ru12Si7
Space group Pnma (No. 62), 84 atoms in the conventional cell
Cell: a = 11.164 Å, b = 3.994 Å, c = 26.178 Å
U ×4 at 0.2930 0.7500 0.7120; neighbours 11 Ru at 2.68–3.25 Å, 7 Si at 2.92–3.72 Å, 2 U at 3.99 Å
U ×4 at 0.3386 0.7500 0.9366; neighbours 11 Ru at 2.83–3.40 Å, 7 Si at 3.05–3.55 Å, 2 U at 3.99 Å
Si ×4 at 0.5675 0.7500 0.6317; neighbours 8 Ru at 2.42–2.61 Å, 2 U at 3.51–3.72 Å
Si ×4 at 0.3259 0.7500 0.2908; neighbours 8 Ru at 2.46–2.80 Å, 2 U at 3.16 Å
Si ×4 at 0.2365 0.7500 0.1314; neighbours 7 Ru at 2.34–2.60 Å, 2 U at 2.92 Å
Si ×4 at 0.0314 0.7500 0.0653; neighbours 8 Ru at 2.44–2.62 Å
Si ×4 at 0.3156 0.7500 0.4977; neighbours 8 Ru at 2.43–2.96 Å, 2 U at 3.09 Å
Si ×4 at 0.4546 0.7500 0.0605; neighbours 7 Ru at 2.32–2.55 Å, 3 U at 3.05–3.49 Å
Si ×4 at 0.4851 0.7500 0.8163; neighbours 9 Ru at 2.40–2.61 Å, 3 U at 3.47–3.55 Å
Ru ×4 at 0.0335 0.7500 0.1652; neighbours 5 Si at 2.43–2.62 Å, 6 Ru at 2.75–2.91 Å, 2 U at 3.04 Å
Ru ×4 at 0.2509 0.7500 0.0424; neighbours 5 Si at 2.32–2.52 Å, 7 Ru at 2.78–3.06 Å, 1 U at 2.94 Å
Ru ×4 at 0.0801 0.7500 0.3681; neighbours 3 Si at 2.33–2.52 Å, 7 Ru at 2.71–3.05 Å, 2 U at 2.83 Å
Ru ×4 at 0.0916 0.7500 0.5081; neighbours 4 Si at 2.36–2.52 Å, 5 Ru at 2.74–2.89 Å, 3 U at 2.85–3.17 Å
Ru ×4 at 0.3826 0.7500 0.1961; neighbours 4 Si at 2.35–2.56 Å, 7 Ru at 2.71–3.57 Å, 2 U at 2.83 Å
Ru ×4 at 0.2700 0.7500 0.8282; neighbours 4 Si at 2.42–2.49 Å, 7 Ru at 2.81–2.92 Å, 2 U at 2.94–3.05 Å
Ru ×4 at 0.0541 0.7500 0.7705; neighbours 4 Si at 2.40–2.56 Å, 7 Ru at 2.79–2.88 Å, 2 U at 2.95–3.08 Å
Ru ×4 at 0.1077 0.7500 0.2655; neighbours 3 Si at 2.52–2.61 Å, 2 U at 2.68 Å, 8 Ru at 2.71–3.57 Å
Ru ×4 at 0.1207 0.7500 0.6121; neighbours 5 Si at 2.41–2.60 Å, 8 Ru at 2.74–3.06 Å, 2 U at 3.25–3.40 Å
Ru ×4 at 0.5685 0.7500 0.5319; neighbours 7 Si at 2.45–2.96 Å, 6 Ru at 2.81–3.02 Å, 1 U at 3.13 Å
Ru ×4 at 0.3207 0.7500 0.3976; neighbours 5 Si at 2.48–2.80 Å, 6 Ru at 2.80–2.99 Å, 2 U at 2.86 Å
Ru ×4 at 0.3676 0.7500 0.5965; neighbours 6 Si at 2.42–2.65 Å, 6 Ru at 2.78–2.91 Å, 1 U at 3.14 Å
Volume 291.9 Å³ per formula unit, formation energy -11.84 eV per formula unit

V2NO
Space group I4_1/amd (No. 141), 16 atoms in the conventional cell, origin choice 2
Cell: a = 4.179 Å, c = 8.467 Å
V ×8 at 0.5000 0.7500 0.1393; neighbours 3 N at 2.00–2.09 Å, 3 O at 2.09–2.24 Å, 2 V at 2.81 Å
N ×4 at 0.0000 0.2500 0.8750; neighbours 6 V at 2.00–2.09 Å
O ×4 at 0.5000 0.7500 0.8750; neighbours 6 V at 2.09–2.24 Å
Volume 37.0 Å³ per formula unit, formation energy -6.09 eV per formula unit

Li7CoMn4O12
Space group Cm (No. 8), 48 atoms in the conventional cell
Cell: a = 15.118 Å, b = 2.819 Å, c = 11.509 Å, β = 124.56 °
Li ×2 at 0.6589 0.0000 0.2500; neighbours 6 O at 1.99–2.16 Å
Li ×2 at 0.0078 0.0000 0.7529; neighbours 6 O at 2.01–2.33 Å
Li ×2 at 0.8272 0.5000 0.2435; neighbours 6 O at 1.97–2.27 Å
Li ×2 at 0.1858 0.5000 0.7617; neighbours 6 O at 2.05–2.28 Å
Li ×2 at 0.9939 0.0000 0.2453; neighbours 6 O at 2.03–2.19 Å
Li ×2 at 0.3324 0.0000 0.7512; neighbours 6 O at 1.98–2.19 Å
Li ×2 at 0.8354 0.5000 0.0024; neighbours 6 O at 2.06–2.08 Å
Mn ×2 at 0.4930 0.5000 0.9939; neighbours 6 O at 1.77–2.06 Å, 2 Mn at 2.82 Å
Mn ×2 at 0.6748 0.0000 0.0044; neighbours 6 O at 1.78–2.07 Å, 2 Mn at 2.82 Å
Mn ×2 at 0.8251 0.5000 0.4917; neighbours 6 O at 1.92–2.22 Å, 2 Mn at 2.82 Å
Mn ×2 at 0.0062 0.0000 0.5086; neighbours 6 O at 1.93–2.23 Å, 2 Mn at 2.82 Å
Co ×2 at 0.1653 0.5000 0.4996; neighbours 6 O at 1.92–1.95 Å
O ×2 at 0.0001 0.5000 0.1095; neighbours 2 Mn at 1.90 Å, 4 Li at 1.99–2.15 Å
O ×2 at 0.8212 0.0000 0.6030; neighbours 2 Mn at 1.93 Å, 1 Co at 1.95 Å, 3 Li at 2.14–2.33 Å
O ×2 at 0.6578 0.5000 0.1065; neighbours 3 Mn at 1.94–2.06 Å, 3 Li at 2.11–2.16 Å
O ×2 at 0.0031 0.5000 0.6202; neighbours 3 Mn at 1.93–2.22 Å, 3 Li at 2.05–2.28 Å
O ×2 at 0.8178 0.0000 0.1179; neighbours 1 Mn at 1.78 Å, 5 Li at 1.97–2.19 Å
O ×2 at 0.1738 0.0000 0.6188; neighbours 2 Co at 1.92 Å, 3 Li at 1.98–2.09 Å, 1 Mn at 2.09 Å
O ×2 at 0.8275 0.0000 0.3803; neighbours 3 Mn at 1.92–2.23 Å, 3 Li at 2.10 Å
O ×2 at 0.1685 0.0000 0.8895; neighbours 2 Mn at 1.90 Å, 4 Li at 2.01–2.16 Å
O ×2 at 0.0092 0.5000 0.3954; neighbours 2 Mn at 1.94 Å, 1 Co at 1.95 Å, 3 Li at 2.14–2.27 Å
O ×2 at 0.3507 0.5000 0.8835; neighbours 1 Mn at 1.77 Å, 5 Li at 1.98–2.07 Å
O ×2 at 0.1563 0.0000 0.3803; neighbours 2 Co at 1.92 Å, 3 Li at 2.03–2.07 Å, 1 Mn at 2.11 Å
O ×2 at 0.0085 0.5000 0.8898; neighbours 3 Mn at 1.95–2.07 Å, 3 Li at 2.11–2.19 Å
Volume 202.0 Å³ per formula unit, formation energy -50.15 eV per formula unit

---

# Cs2HgC2SI4O polymorphs (±7 meV/atom)

1) P-1, 360.2 Å³ per formula unit, relative energy 0 meV/atom
   Cs: 1 to 2 O at 2.97–3.66 Å, 1 to 3 C at 3.54–3.83 Å, 7 to 8 I at 3.73–4.57 Å
   Hg: 1 C at 2.06 Å, 3 I at 2.64–3.16 Å
   C: 1 C at 1.23 Å, 0 to 1 S at 1.71 Å, 1 to 3 Cs at 3.54–3.83 Å, 0 to 1 Hg at 2.06 Å
   S: 1 O at 1.49 Å, 1 C at 1.71 Å, 1 I at 2.55 Å
   I: 0 to 1 Hg at 2.64–3.16 Å, 3 to 4 Cs at 3.73–4.57 Å, 0 to 1 S at 2.55 Å
   O: 1 S at 1.49 Å, 3 Cs at 2.97–3.66 Å
2) P-1, 382.8 Å³ per formula unit, relative energy 38 meV/atom
   Cs: 0 to 2 O at 3.06–3.46 Å, 2 C at 3.56–3.78 Å, 7 I at 3.62–4.39 Å
   Hg: 1 C at 2.09 Å, 3 I at 2.68–3.00 Å
   C: 1 C at 1.23 Å, 0 to 1 S at 1.69 Å, 2 Cs at 3.56–3.78 Å, 0 to 1 Hg at 2.09 Å
   S: 1 O at 1.47 Å, 1 C at 1.69 Å, 1 I at 2.60 Å
   I: 0 to 1 S at 2.60 Å, 3 to 4 Cs at 3.62–4.39 Å, 0 to 1 Hg at 2.68–3.00 Å
   O: 1 S at 1.47 Å, 2 Cs at 3.06–3.46 Å

---

# Lowest-energy products of mixtures of solids, 0 K

HgI2 + NbI5: no products of lower energy found
MnS + EuS: no products of lower energy found
Pm2O3 + 2 Sc -> 2 Pm + Sc2O3   -88 ± 13 kJ/mol
Sm2Se3 + Rb2Se -> 2 RbSmSe2   -130 ± 20 kJ/mol
InF3 + Hg2F2: no products of lower energy found
11 DyCl3 + 11 Sm -> 6 Dy + Dy5Cl11 + 11 SmCl2   -1486 ± 80 kJ/mol
MgBr2 + BBr3: no products of lower energy found
EuF2 + Pb: no products of lower energy found
24 SmBr3 + 5 Th -> 4 Sm6Br13 + 5 ThBr4   -1727 ± 80 kJ/mol
LaCl3 + W: no products of lower energy found

---

2 Hg2I2 + Hf -> 4 Hg + HfI4
Formation energies (kcal/mol): Hg2I2 -27.5; Hf 0.0; Hg 0.0; HfI4 -118.6.
ΔE = 4×(0.0) + 1×(-118.6) − 2×(-27.5) − 1×(0.0) ≈ -64 ± 4 kcal/mol

Tl2O3 + Tc2O7: no products of lower energy found

WF6 + MnF4: no products of lower energy found

Dy2S3 + Ag: no products of lower energy found

2 Cs2S + As2S3 -> 2 As + Cs2S3 + 2 CsS
Formation energies (kcal/mol): Cs2S -86.3; As2S3 -21.1; As 0.0; Cs2S3 -118.3; CsS -53.7.
ΔE = 2×(0.0) + 1×(-118.3) + 2×(-53.7) − 2×(-86.3) − 1×(-21.1) ≈ -32 ± 9 kcal/mol

Ga2Se3 + 2 Al -> 2 Ga + Al2Se3
Formation energies (kcal/mol): Ga2Se3 -86; Al 0; Ga 0; Al2Se3 -122.
ΔE = 2×(0) + 1×(-122) − 1×(-86) − 2×(0) = -36 ± 6 kcal/mol

3 MnBr2 + 2 Ho -> 3 Mn + 2 HoBr3
Formation energies (kcal/mol): MnBr2 -91.6; Ho 0.0; Mn 0.0; HoBr3 -187.9.
ΔE = 3×(0.0) + 2×(-187.9) − 3×(-91.6) − 2×(0.0) ≈ -101 ± 5 kcal/mol

Cs2S + Sb2S3 -> 2 CsSbS2
Formation energies (kcal/mol): Cs2S -86; Sb2S3 -35; CsSbS2 -80.
ΔE = 2×(-80) − 1×(-86) − 1×(-35) = -39 ± 4 kcal/mol

Pr2Se3 + 3 Sr -> 2 Pr + 3 SrSe
Formation energies (kcal/mol): Pr2Se3 -255.2; Sr 0.0; Pr 0.0; SrSe -109.8.
ΔE = 2×(0.0) + 3×(-109.8) − 1×(-255.2) − 3×(0.0) ≈ -74 ± 7 kcal/mol

PF5 + BiF3: no products of lower energy found